# Relaxed crystal structures (calculated, from a machine-learned potential, ±1.2 kcal/mol per atom)

### NiH44C12N10O16
Space group P-1 (No. 2), 83 atoms in the conventional cell
Cell: a = 8.799 Å, b = 9.129 Å, c = 9.695 Å, α = 88.09 °, β = 76.07 °, γ = 61.48 °
Ni ×1 at 0.5000 0.5000 0.5000
H ×2 at 0.4660 0.6502 0.2654
H ×2 at 0.2733 0.7271 0.3690
H ×2 at 0.4673 0.3447 0.2857
H ×2 at 0.5752 0.2042 0.3757
H ×2 at 0.1806 0.6375 0.6963
H ×2 at 0.2183 0.4716 0.6169
H ×2 at 0.9051 0.8217 0.8075
H ×2 at 0.9971 0.7813 0.9349
H ×2 at 0.3394 0.1775 0.2064
H ×2 at 0.3708 0.9967 0.1910
H ×2 at 0.1296 0.8777 0.1460
H ×2 at 0.2102 0.6571 0.1423
H ×2 at 0.9600 0.6809 0.5065
H ×2 at 0.1115 0.5434 0.3515
H ×2 at 0.8549 0.9708 0.5092
H ×2 at 0.9292 0.0569 0.3558
H ×2 at 0.8292 0.0614 0.1463
H ×2 at 0.6798 0.9820 0.1446
H ×2 at 0.0119 0.5485 0.1433
H ×2 at 0.7848 0.6867 0.1432
H ×2 at 0.6598 0.8654 0.5074
H ×2 at 0.5805 0.8698 0.3537
C ×2 at 0.0960 0.7801 0.1828
C ×2 at 0.9978 0.6673 0.3903
C ×2 at 0.8939 0.9606 0.3930
C ×2 at 0.7926 0.9658 0.1837
C ×2 at 0.8974 0.6720 0.1820
C ×2 at 0.6941 0.8544 0.3912
N ×2 at 0.0498 0.7948 0.3401
N ×2 at 0.9459 0.8001 0.1279
N ×2 at 0.8458 0.6862 0.3388
N ×2 at 0.7397 0.9858 0.3409
N ×2 at 0.5671 0.6783 0.9967
O ×2 at 0.5962 0.5682 0.0811
O ×2 at 0.6404 0.6370 0.8647
O ×2 at 0.4693 0.8298 0.0396
O ×2 at 0.4006 0.6835 0.3656
O ×2 at 0.4898 0.3248 0.3793
O ×2 at 0.2456 0.5651 0.6063
O ×2 at 0.0198 0.7812 0.8305
O ×2 at 0.2980 0.1016 0.2510
Volume 661.1 Å³ per formula unit, formation energy -930 kcal/mol

---

### LaAg2Hg
Space group P1 (No. 1), 4 atoms in the conventional cell
Cell: a = 4.834 Å, b = 4.846 Å, c = 5.346 Å, α = 116.74 °, β = 90.14 °, γ = 119.82 °
La ×1 at 0.1228 0.9955 0.9935
Ag ×1 at 0.6349 0.0198 0.5298
Ag ×1 at 0.3481 0.4464 0.6691
Hg ×1 at 0.8942 0.5383 0.3076
Volume 92.8 Å³ per formula unit, formation energy -27 kcal/mol

---

### NdCu4In
Space group F-43m (No. 216), 24 atoms in the conventional cell
Cell: a = 7.265 Å
Nd ×4 at 0.0000 0.0000 0.0000
In ×4 at 0.7500 0.7500 0.7500
Cu ×16 at 0.8759 0.8759 0.3759
Volume 95.9 Å³ per formula unit, formation energy -40 kcal/mol
Same arrangement of atoms: CeScAl4, LaYbAl4, HfZrV4, Be4NiSi

---

### La3Si2S8Cl
Space group C2/c (No. 15), 56 atoms in the conventional cell
Cell: a = 15.538 Å, b = 7.780 Å, c = 10.976 Å, β = 96.59 °
La ×8 at 0.8094 0.8816 0.3137
La ×4 at 0.0000 0.6164 0.7500
Si ×8 at 0.6607 0.0304 0.5304
S ×8 at 0.9359 0.6539 0.4479
S ×8 at 0.6488 0.0900 0.3421
S ×8 at 0.8515 0.7465 0.8580
S ×8 at 0.7150 0.5764 0.4163
Cl ×4 at 0.5000 0.5018 0.2500
Volume 329.5 Å³ per formula unit, formation energy -601 kcal/mol

---

### Ta3Te4ClO15
Space group C2/c (No. 15), 184 atoms in the conventional cell
Cell: a = 18.914 Å, b = 7.715 Å, c = 21.090 Å, β = 116.62 °
Ta ×8 at 0.8818 0.8788 0.0086
Ta ×8 at 0.1239 0.3823 0.4958
Ta ×8 at 0.7437 0.8667 0.2470
Te ×8 at 0.9556 0.1882 0.3749
Te ×8 at 0.8194 0.6927 0.1373
Te ×8 at 0.9296 0.6983 0.3542
Te ×8 at 0.1660 0.1930 0.3703
Cl ×4 at 0.0000 0.3027 0.2500
Cl ×4 at 0.0000 0.7987 0.2500
O ×8 at 0.8589 0.8876 0.3169
O ×8 at 0.6228 0.8807 0.9990
O ×8 at 0.7798 0.8921 0.9267
O ×8 at 0.7733 0.6050 0.2525
O ×8 at 0.9864 0.8427 0.0928
O ×8 at 0.0079 0.3902 0.4227
O ×8 at 0.9339 0.8890 0.9484
O ×8 at 0.1076 0.1192 0.4653
O ×8 at 0.7805 0.8786 0.1715
O ×8 at 0.7651 0.6562 0.4459
O ×8 at 0.6390 0.8140 0.1723
O ×8 at 0.1476 0.3952 0.4101
O ×8 at 0.7080 0.8199 0.3187
O ×8 at 0.9007 0.6657 0.4272
O ×8 at 0.8317 0.8411 0.0738
Volume 343.9 Å³ per formula unit, formation energy -1070 kcal/mol

---

### In3GaTe4
Space group I-42m (No. 121), 16 atoms in the conventional cell
Cell: a = 8.339 Å, c = 6.947 Å
In ×4 at 0.0000 0.5000 0.0000
In ×2 at 0.0000 0.0000 0.0000
Ga ×2 at 0.5000 0.5000 0.0000
Te ×8 at 0.6780 0.6780 0.7656
Volume 241.5 Å³ per formula unit, formation energy -68 kcal/mol